Mixtures of solids and their lowest-energy products at 0 K (computed)

IrF3 + HgF2: no products of lower energy found
3 AlF3 + 4 Lu ⟶ LuAl3 + 3 LuF3   -675 ± 30 kJ/mol
BeO + SrO: no products of lower energy found
2 YbBr3 + Pb ⟶ PbBr2 + 2 YbBr2   -57 ± 17 kJ/mol
3 PdS + 2 Tb ⟶ 3 Pd + Tb2S3   -901 ± 30 kJ/mol
WSe2 + PbSe: no products of lower energy found

* * *

2 IrF3 + 3 Mg = 2 Ir + 3 MgF2   -2294 ± 20 kJ/mol
3 TiTe2 + 4 Ho = 3 Ti + 2 Ho2Te3   -894 ± 50 kJ/mol
3 SiSe2 + 4 Gd = 3 Si + 2 Gd2Se3   -1634 ± 50 kJ/mol
3 CuF2 + 2 Al = 3 Cu + 2 AlF3   -1410 ± 20 kJ/mol

* * *

IrF4 + 2 Cd → Ir + 2 CdF2
Formation energies (eV): IrF4 -6.94; Cd 0.00; Ir 0.00; CdF2 -7.31.
ΔE = 1×(0.00) + 2×(-7.31) − 1×(-6.94) − 2×(0.00) = -7.68 ± 0.14 eV

ZnO + Ga2O3 → ZnGa2O4
Formation energies (eV): ZnO -3.65; Ga2O3 -11.39; ZnGa2O4 -15.45.
ΔE = 1×(-15.45) − 1×(-3.65) − 1×(-11.39) = -0.41 ± 0.12 eV

CoF2 + WF6: no products of lower energy found

LaF3 + XeF4: no products of lower energy found

CaTe + Mn: no products of lower energy found

ReCl4 + FeCl3: no products of lower energy found

* * *

IrF3 + RuF3: no products of lower energy found
Hg2I2 + Mg = 2 Hg + MgI2   −60 ± 2 kcal/mol
CaSe + SnSe2: no products of lower energy found
6 CeSe2 + 2 Rh = 3 Ce2Se3 + Rh2Se3   −21 ± 18 kcal/mol

* * *

Median bond lengths in relaxed crystals

bond	neighbours	average length, median (Å)	average length, middle 80% (Å)	crystals	example
Ir(IV)–F	6	1.94	1.93–1.94	5	BaIrF6

* * *

Mixtures of solids and their lowest-energy products at 0 K

2 IrF3 + 3 Ba → 2 Ir + 3 BaF2
Formation energies (kJ/mol): IrF3 -544; Ba 0; Ir 0; BaF2 -1214.
ΔE = 2×(0) + 3×(-1214) − 2×(-544) − 3×(0) = -2554 ± 20 kJ/mol

PrCl3 + YbCl3: no products of lower energy found

HfO2 + Pb: no products of lower energy found

3 MgCl2 + 2 Pr → 3 Mg + 2 PrCl3
Formation energies (kJ/mol): MgCl2 -643.6; Pr 0.0; Mg 0.0; PrCl3 -1041.4.
ΔE = 3×(0.0) + 2×(-1041.4) − 3×(-643.6) − 2×(0.0) ≈ -152 ± 20 kJ/mol

GeBr4 + 2 Ca → Ge + 2 CaBr2
Formation energies (kJ/mol): GeBr4 -345.2; Ca 0.0; Ge 0.0; CaBr2 -671.8.
ΔE = 1×(0.0) + 2×(-671.8) − 1×(-345.2) − 2×(0.0) ≈ -998 ± 13 kJ/mol

3 HfF4 + 4 Dy → 3 Hf + 4 DyF3
Formation energies (kJ/mol): HfF4 -1941.1; Dy 0.0; Hf 0.0; DyF3 -1699.4.
ΔE = 3×(0.0) + 4×(-1699.4) − 3×(-1941.1) − 4×(0.0) ≈ -974 ± 40 kJ/mol

5 Ce2Te3 + 4 PdTe2 → Ce10Te19 + 4 PdTe
Formation energies (kJ/mol): Ce2Te3 -851.84; PdTe2 -106.44; Ce10Te19 -4472.22; PdTe -75.00.
ΔE = 1×(-4472.22) + 4×(-75.00) − 5×(-851.84) − 4×(-106.44) ≈ -87 ± 110 kJ/mol

PCl3 + CdCl2: no products of lower energy found

* * *

2 IrF3 + 3 Cu ⟶ 2 Ir + 3 CuF2   -127 ± 5 kcal/mol
Bi2O3 + 6 Rb ⟶ Rb3Bi + Rb3BiO3   -145 ± 5 kcal/mol
3 PtI2 + 2 Tm ⟶ 3 Pt + 2 TmI3   -249 ± 5 kcal/mol
UO3 + Gd2O3: no products of lower energy found
In2O3 + HfO2: no products of lower energy found
CsBr + ThBr4: no products of lower energy found

* * *

Isostructural R3IrF6, R = Na, K and Rb, Fm-3m (No. 225) (±0.03 eV/atom)

compound	a (Å)	volume per formula unit (Å³)	formation energy (eV/atom)
Na3IrF6	8.236	139.7	-2.325
K3IrF6	8.845	173.0	-2.433
Rb3IrF6	9.125	189.9	-2.435